Crystal structures (computed, ±0.7 kcal/mol per atom)

### Li8Fe5O10
Space group P1 (No. 1), 23 atoms in the conventional cell
Cell: a = 5.340 Å, b = 6.607 Å, c = 7.800 Å, α = 80.26 °, β = 77.81 °, γ = 66.37 °
Li ×1 at 0.4455 0.8547 0.9684; neighbours 4 O at 1.86–2.01 Å
Li ×1 at 0.4514 0.0400 0.3427; neighbours 4 O at 1.88–2.00 Å
Li ×1 at 0.5548 0.1432 0.0357; neighbours 4 O at 1.93–2.00 Å
Li ×1 at 0.5472 0.9576 0.6581; neighbours 4 O at 1.91–2.05 Å
Li ×1 at 0.4484 0.4930 0.1662; neighbours 4 O at 1.91–2.04 Å
Li ×1 at 0.5540 0.3223 0.4515; neighbours 4 O at 1.92–1.96 Å
Li ×1 at 0.4396 0.6748 0.5467; neighbours 4 O at 1.90–2.02 Å
Li ×1 at 0.5603 0.5156 0.8310; neighbours 4 O at 1.90–1.97 Å
Fe ×1 at 0.0000 0.2983 0.0980; neighbours 4 O at 1.94–2.03 Å
Fe ×1 at 0.0066 0.6967 0.9019; neighbours 4 O at 1.84–1.89 Å
Fe ×1 at 0.9979 0.4995 0.5004; neighbours 4 O at 1.84–1.88 Å
Fe ×1 at 0.0055 0.9037 0.3028; neighbours 4 O at 1.96–2.02 Å
Fe ×1 at 0.9879 0.1014 0.6964; neighbours 4 O at 1.97–2.02 Å
O ×1 at 0.2816 0.0161 0.1632; neighbours 3 Li at 1.86–1.98 Å, 2 Fe at 1.94–1.96 Å
O ×1 at 0.7428 0.5759 0.9928; neighbours 2 Fe at 1.85–1.97 Å, 3 Li at 1.90–2.04 Å
O ×1 at 0.7343 0.7830 0.4610; neighbours 2 Fe at 1.86–2.02 Å, 3 Li at 1.93–2.00 Å
O ×1 at 0.7076 0.1879 0.2283; neighbours 4 Li at 1.96–1.98 Å, 2 Fe at 2.00 Å
O ×1 at 0.2724 0.4476 0.9914; neighbours 2 Fe at 1.84–2.03 Å, 3 Li at 1.92–2.00 Å
O ×1 at 0.7330 0.9655 0.8390; neighbours 2 Fe at 1.86–1.97 Å, 3 Li at 1.91–1.98 Å
O ×1 at 0.2623 0.2144 0.5456; neighbours 2 Fe at 1.88–1.99 Å, 3 Li at 1.92–1.99 Å
O ×1 at 0.2663 0.6052 0.3884; neighbours 2 Fe at 1.84–2.01 Å, 3 Li at 1.90–1.95 Å
O ×1 at 0.2746 0.8097 0.7784; neighbours 2 Fe at 1.89–2.02 Å, 4 Li at 1.97–2.05 Å
O ×1 at 0.7263 0.3938 0.6120; neighbours 2 Fe at 1.85–1.98 Å, 3 Li at 1.90–1.94 Å
Volume 245.3 Å³ per formula unit, formation energy -959 kcal/mol

### Li6FeO4
Space group P4_2/nmc (No. 137), 22 atoms in the conventional cell, origin choice 2
Cell: a = 6.559 Å, c = 4.569 Å
Li ×4 at 0.7500 0.7500 0.6989; neighbours 4 O at 1.88–1.94 Å
Li ×8 at 0.5352 0.0352 0.7500; neighbours 4 O at 1.97–2.10 Å
Fe ×2 at 0.7500 0.2500 0.2500; neighbours 4 O at 1.99 Å
O ×8 at 0.5166 0.7500 0.9591; neighbours 6 Li at 1.88–2.10 Å, 1 Fe at 1.99 Å
Volume 98.3 Å³ per formula unit, formation energy -494 kcal/mol

### Li2Fe5O10
Space group P-1 (No. 2), 17 atoms in the conventional cell
Cell: a = 4.942 Å, b = 5.100 Å, c = 7.371 Å, α = 72.96 °, β = 74.67 °, γ = 78.24 °
Li ×2 at 0.5025 0.7563 0.4298; neighbours 6 O at 2.02–2.42 Å
Fe ×2 at 0.0104 0.8902 0.6910; neighbours 6 O at 1.78–1.95 Å
Fe ×1 at 0.5000 0.0000 0.0000; neighbours 6 O at 1.97–2.02 Å
Fe ×2 at 0.9751 0.3253 0.8781; neighbours 6 O at 1.91–2.20 Å
O ×2 at 0.2236 0.9601 0.8551; neighbours 4 Fe at 1.94–2.20 Å, 1 Li at 2.42 Å
O ×2 at 0.7840 0.9021 0.5228; neighbours 2 Fe at 1.80–1.86 Å, 2 Li at 2.04–2.06 Å
O ×2 at 0.7860 0.6824 0.9292; neighbours 4 Fe at 1.95–2.06 Å
O ×2 at 0.2588 0.8013 0.2381; neighbours 3 Fe at 1.91–1.97 Å, 1 Li at 2.02 Å
O ×2 at 0.2139 0.5666 0.6661; neighbours 2 Fe at 1.78–1.96 Å, 2 Li at 2.07–2.10 Å
Volume 169.7 Å³ per formula unit, formation energy -606 kcal/mol

### Li5Fe7O12
Space group C2 (No. 5), 48 atoms in the conventional cell
Cell: a = 5.058 Å, b = 8.806 Å, c = 9.714 Å, β = 100.54 °
Li ×4 at 0.2513 0.5835 0.7437; neighbours 6 O at 2.04–2.16 Å
Li ×4 at 0.7566 0.9177 0.2568; neighbours 6 O at 2.02–2.17 Å
Li ×2 at 0.5000 0.5836 0.5000; neighbours 6 O at 2.06–2.15 Å
Fe ×2 at 0.0000 0.9226 0.0000; neighbours 6 O at 2.02–2.07 Å
Fe ×4 at 0.2575 0.7459 0.2545; neighbours 6 O at 2.00–2.08 Å
Fe ×2 at 0.0000 0.7519 0.5000; neighbours 6 O at 2.01–2.07 Å
Fe ×2 at 0.0000 0.5751 0.0000; neighbours 6 O at 2.05–2.07 Å
Fe ×2 at 0.5000 0.9237 0.5000; neighbours 6 O at 2.00–2.05 Å
Fe ×2 at 0.5000 0.7483 0.0000; neighbours 6 O at 2.07 Å
O ×4 at 0.1366 0.9066 0.3781; neighbours 3 Fe at 2.00–2.02 Å, 3 Li at 2.07–2.15 Å
O ×4 at 0.1135 0.7489 0.8792; neighbours 4 Fe at 2.07–2.09 Å, 2 Li at 2.16 Å
O ×4 at 0.1208 0.5902 0.3793; neighbours 3 Fe at 2.01–2.04 Å, 3 Li at 2.04–2.12 Å
O ×4 at 0.6331 0.9129 0.8760; neighbours 4 Fe at 2.02–2.08 Å, 2 Li at 2.13–2.15 Å
O ×4 at 0.6210 0.7584 0.3768; neighbours 3 Fe at 2.00–2.07 Å, 3 Li at 2.02–2.11 Å
O ×4 at 0.6285 0.5834 0.8731; neighbours 4 Fe at 2.04–2.08 Å, 2 Li at 2.08 Å
Volume 212.7 Å³ per formula unit, formation energy -1039 kcal/mol

### Li3Fe3O8
Space group P6_3mc (No. 186), 28 atoms in the conventional cell
Cell: a = 5.602 Å, c = 9.672 Å
Li ×2 at 0.6667 0.3333 0.9979; neighbours 6 O at 2.04–2.25 Å
Li ×2 at 0.6667 0.3333 0.3919; neighbours 4 O at 1.89–2.08 Å
Li ×2 at 0.0000 0.0000 0.4982; neighbours 4 O at 1.78–1.87 Å
Fe ×6 at 0.8310 0.6620 0.7149; neighbours 6 O at 1.85–1.90 Å
O ×6 at 0.8442 0.6885 0.1115; neighbours 2 Li at 1.87–2.04 Å, 2 Fe at 1.87 Å
O ×6 at 0.5149 0.4851 0.8220; neighbours 2 Fe at 1.85 Å, 2 Li at 1.89–2.25 Å
O ×2 at 0.6667 0.3333 0.6074; neighbours 3 Fe at 1.90 Å, 1 Li at 2.08 Å
O ×2 at 0.0000 0.0000 0.8138; neighbours 1 Li at 1.78 Å, 3 Fe at 1.90 Å
Volume 131.4 Å³ per formula unit, formation energy -503 kcal/mol

### Li2Fe3O4
Space group P1 (No. 1), 9 atoms in the conventional cell
Cell: a = 3.093 Å, b = 5.492 Å, c = 5.886 Å, α = 63.26 °, β = 77.29 °, γ = 88.40 °
Li ×1 at 0.7369 0.5240 0.1143; neighbours 4 O at 1.91–1.98 Å
Li ×1 at 0.3716 0.4998 0.8519; neighbours 4 O at 1.88–2.01 Å
Fe ×1 at 0.5332 0.9967 0.5100; neighbours 6 O at 2.05–2.36 Å
Fe ×1 at 0.1298 0.0064 0.0604; neighbours 4 O at 1.91–2.21 Å
Fe ×1 at 0.0403 0.4828 0.5053; neighbours 6 O at 2.01–2.27 Å
O ×1 at 0.4862 0.2340 0.7205; neighbours 4 Fe at 1.91–2.15 Å, 1 Li at 1.93 Å
O ×1 at 0.1934 0.2754 0.2421; neighbours 3 Li at 1.96–2.01 Å, 4 Fe at 2.10–2.36 Å
O ×1 at 0.9136 0.7155 0.7276; neighbours 3 Li at 1.88–1.98 Å, 3 Fe at 2.05–2.24 Å
O ×1 at 0.5951 0.7653 0.2678; neighbours 1 Li at 1.91 Å, 5 Fe at 1.94–2.28 Å
Volume 86.8 Å³ per formula unit, formation energy -321 kcal/mol

### Li15Fe2O12
Space group P1 (No. 1), 29 atoms in the conventional cell
Cell: a = 5.232 Å, b = 5.952 Å, c = 7.850 Å, α = 93.84 °, β = 90.98 °, γ = 92.72 °
Li ×1 at 0.0028 0.3259 0.3274; neighbours 6 O at 2.08–2.40 Å
Li ×1 at 0.1522 0.7352 0.3391; neighbours 4 O at 1.85–2.03 Å
Li ×1 at 0.1680 0.4572 0.0524; neighbours 4 O at 1.86–2.00 Å
Li ×1 at 0.2034 0.9292 0.7625; neighbours 4 O at 1.89–2.02 Å
Li ×1 at 0.3792 0.8598 0.0344; neighbours 4 O at 1.80–2.21 Å
Li ×1 at 0.3104 0.4283 0.7849; neighbours 4 O at 1.84–2.07 Å
Li ×1 at 0.3357 0.0690 0.4561; neighbours 4 O at 1.88–2.00 Å
Li ×1 at 0.4879 0.2150 0.1805; neighbours 5 O at 1.95–2.19 Å
Li ×1 at 0.6517 0.8122 0.6675; neighbours 4 O at 1.84–2.19 Å
Li ×1 at 0.6830 0.5881 0.1981; neighbours 4 O at 1.87–1.91 Å
Li ×1 at 0.6305 0.2395 0.8817; neighbours 4 O at 1.87–2.08 Å
Li ×1 at 0.7848 0.9474 0.3261; neighbours 4 O at 1.90–2.04 Å
Li ×1 at 0.8263 0.6287 0.9177; neighbours 4 O at 1.83–2.19 Å
Li ×1 at 0.8604 0.2363 0.6268; neighbours 4 O at 1.90–1.96 Å
Li ×1 at 0.0298 0.6079 0.6209; neighbours 5 O at 1.94–2.26 Å
Fe ×1 at 0.4995 0.4917 0.4853; neighbours 6 O at 1.85–1.95 Å
Fe ×1 at 0.9752 0.0491 0.0239; neighbours 5 O at 1.82–1.97 Å
O ×1 at 0.1404 0.0162 0.2353; neighbours 1 Fe at 1.88 Å, 6 Li at 1.91–2.21 Å
O ×1 at 0.1710 0.6749 0.8939; neighbours 6 Li at 1.82–2.26 Å
O ×1 at 0.2046 0.3360 0.5582; neighbours 1 Fe at 1.88 Å, 5 Li at 1.89–2.08 Å
O ×1 at 0.3528 0.4992 0.2693; neighbours 5 Li at 1.85–2.13 Å, 1 Fe at 1.85 Å
O ×1 at 0.2918 0.1670 0.9471; neighbours 6 Li at 1.89–2.08 Å, 1 Fe at 1.89 Å
O ×1 at 0.3409 0.7749 0.5487; neighbours 5 Li at 1.86–2.02 Å, 1 Fe at 1.95 Å
O ×1 at 0.6511 0.2211 0.4212; neighbours 1 Fe at 1.87 Å, 5 Li at 1.88–2.08 Å
O ×1 at 0.7149 0.8635 0.0916; neighbours 4 Li at 1.80–2.00 Å, 1 Fe at 1.82 Å
O ×1 at 0.6560 0.4877 0.7080; neighbours 1 Fe at 1.92 Å, 6 Li at 1.94–2.19 Å
O ×1 at 0.7982 0.6610 0.4281; neighbours 1 Fe at 1.90 Å, 6 Li at 1.91–2.40 Å
O ×1 at 0.8272 0.3432 0.0803; neighbours 6 Li at 1.87–2.19 Å, 1 Fe at 1.97 Å
O ×1 at 0.8526 0.0230 0.7964; neighbours 4 Li at 1.84–1.96 Å, 1 Fe at 1.88 Å
Volume 243.6 Å³ per formula unit, formation energy -1283 kcal/mol

### LiFe2O4
Space group P4_322 (No. 95), 28 atoms in the conventional cell
Cell: a = 5.694 Å, c = 8.422 Å
Li ×4 at 0.5000 0.7388 0.0000; neighbours 6 O at 1.99–2.17 Å
Fe ×4 at 0.7353 0.0000 0.2500; neighbours 6 O at 1.82–2.03 Å
Fe ×4 at 0.7594 0.7594 0.6250; neighbours 4 O at 1.85–1.87 Å
O ×8 at 0.5155 0.7681 0.2570; neighbours 2 Fe at 1.82–1.85 Å, 2 Li at 1.99–2.17 Å
O ×8 at 0.7663 0.9796 0.0105; neighbours 3 Fe at 1.87–2.03 Å, 1 Li at 2.05 Å
Volume 68.3 Å³ per formula unit, formation energy -270 kcal/mol